# Relaxed crystal structures (computed, machine-learned potential, ±0.05 eV/atom)

Ag2TmTa5O15
Space group P2_1 (No. 4), 46 atoms in the conventional cell
Cell: a = 3.879 Å, b = 12.489 Å, c = 12.333 Å, β = 90.00 °
Tm ×2 at 0.9811 0.0011 0.7494; neighbours 12 O at 2.35–3.01 Å
Ta ×2 at 0.5573 1.0000 0.2501; neighbours 6 O at 1.84–2.04 Å
Ta ×2 at 0.4914 0.9213 0.9614; neighbours 6 O at 1.91–2.04 Å
Ta ×2 at 0.4925 0.0791 0.5382; neighbours 6 O at 1.91–2.05 Å
Ta ×2 at 0.4953 0.2085 0.8267; neighbours 6 O at 1.90–2.06 Å
Ta ×2 at 0.4951 0.7921 0.6736; neighbours 6 O at 1.91–2.05 Å
Ag ×2 at 0.0998 0.8251 0.4062; neighbours 3 O at 2.55–2.63 Å
Ag ×2 at 0.1003 0.1764 0.0949; neighbours 4 O at 2.55–2.75 Å
O ×2 at 0.0023 0.9309 0.9371; neighbours 2 Ta at 1.92–2.01 Å, 1 Tm at 2.48 Å
O ×2 at 0.0032 0.0690 0.5626; neighbours 2 Ta at 1.93–2.01 Å, 1 Tm at 2.46 Å
O ×2 at 0.0012 0.1810 0.8335; neighbours 2 Ta at 1.95–1.99 Å, 1 Tm at 2.47 Å
O ×2 at 0.0008 0.8189 0.6664; neighbours 2 Ta at 1.95–1.99 Å, 1 Tm at 2.50 Å
O ×2 at 0.5023 0.2797 0.9696; neighbours 2 Ta at 1.96 Å, 1 Ag at 2.55 Å
O ×2 at 0.5015 0.7203 0.5303; neighbours 2 Ta at 1.96–1.98 Å, 1 Ag at 2.55 Å
O ×2 at 0.0311 0.9995 0.2502; neighbours 2 Ta at 1.84–2.04 Å
O ×2 at 0.5241 0.8436 0.8210; neighbours 2 Ta at 1.93–1.99 Å, 1 Ag at 2.75 Å, 2 Tm at 2.79–3.01 Å
O ×2 at 0.5259 0.1549 0.6796; neighbours 2 Ta at 1.94–1.99 Å, 2 Tm at 2.75–2.98 Å
O ×2 at 0.4977 0.0462 0.8552; neighbours 2 Ta at 2.04–2.06 Å, 2 Tm at 2.35–2.46 Å
O ×2 at 0.4977 0.9536 0.6448; neighbours 2 Ta at 2.05 Å, 2 Tm at 2.35–2.46 Å
O ×2 at 0.5144 0.0084 0.0883; neighbours 2 Ta at 1.91–2.00 Å, 1 Ag at 2.64 Å
O ×2 at 0.5151 0.9911 0.4120; neighbours 2 Ta at 1.91–2.01 Å, 1 Ag at 2.63 Å
O ×2 at 0.4846 0.3439 0.7561; neighbours 2 Ta at 1.90–1.96 Å, 1 Ag at 2.58 Å
O ×2 at 0.4845 0.6555 0.7431; neighbours 2 Ta at 1.91–1.95 Å, 1 Ag at 2.58 Å
Volume 298.7 Å³ per formula unit, formation energy −2.787 eV/atom

CaBi3P3O13
Space group P1 (No. 1), 40 atoms in the conventional cell
Cell: a = 6.896 Å, b = 7.048 Å, c = 11.294 Å, α = 86.97 °, β = 83.22 °, γ = 87.25 °
Ca ×1 at 0.4183 0.2073 0.1311; neighbours 8 O at 2.27–2.77 Å
Ca ×1 at 0.5818 0.7910 0.8740; neighbours 8 O at 2.33–2.71 Å
Bi ×1 at 0.7210 0.7313 0.2569; neighbours 7 O at 2.15–2.83 Å
Bi ×1 at 0.2685 0.2961 0.7494; neighbours 7 O at 2.13–2.89 Å
Bi ×1 at 0.2171 0.8020 0.4524; neighbours 5 O at 2.11–2.54 Å
Bi ×1 at 0.9346 0.5241 0.0117; neighbours 6 O at 2.06–2.88 Å
Bi ×1 at 0.7825 0.2292 0.5453; neighbours 5 O at 2.11–2.59 Å
Bi ×1 at 0.0542 0.0192 0.9826; neighbours 7 O at 2.07–2.91 Å
P ×1 at 0.7144 0.7297 0.5522; neighbours 4 O at 1.51–1.56 Å
P ×1 at 0.2849 0.3048 0.4486; neighbours 4 O at 1.50–1.56 Å
P ×1 at 0.1748 0.7546 0.7682; neighbours 4 O at 1.50–1.55 Å
P ×1 at 0.8423 0.2088 0.2322; neighbours 4 O at 1.51–1.55 Å
P ×1 at 0.7090 0.2576 0.8558; neighbours 4 O at 1.52–1.55 Å
P ×1 at 0.2873 0.7149 0.1448; neighbours 4 O at 1.49–1.58 Å
O ×1 at 0.5814 0.2559 0.7528; neighbours 1 P at 1.54 Å, 2 Bi at 2.17–2.59 Å
O ×1 at 0.2070 0.5109 0.4211; neighbours 1 P at 1.55 Å, 1 Bi at 2.11 Å
O ×1 at 0.1441 0.7314 0.6402; neighbours 1 P at 1.50 Å, 1 Bi at 2.16 Å
O ×1 at 0.6996 0.4602 0.9041; neighbours 1 P at 1.55 Å, 1 Bi at 2.21 Å, 1 Ca at 2.45 Å
O ×1 at 0.4561 0.3072 0.5259; neighbours 1 P at 1.55 Å, 2 Bi at 2.32–2.70 Å
O ×1 at 0.2359 0.2441 0.9377; neighbours 3 Bi at 2.07–2.88 Å, 1 Ca at 2.64 Å
O ×1 at 0.5375 0.7340 0.4785; neighbours 1 P at 1.55 Å, 2 Bi at 2.29–2.67 Å
O ×1 at 0.0672 0.7278 0.1858; neighbours 1 P at 1.53 Å, 2 Bi at 2.43–2.76 Å
O ×1 at 0.8728 0.8352 0.4658; neighbours 1 P at 1.56 Å, 2 Bi at 2.36–2.83 Å
O ×1 at 0.1214 0.2007 0.5314; neighbours 1 P at 1.56 Å, 2 Bi at 2.32–2.89 Å
O ×1 at 0.2629 0.9426 0.7953; neighbours 1 P at 1.54 Å, 2 Bi at 2.48–2.52 Å, 1 Ca at 2.63 Å
O ×1 at 0.7402 0.7419 0.0650; neighbours 2 Bi at 2.06–2.15 Å, 1 Ca at 2.53 Å
O ×1 at 0.7363 0.3672 0.1601; neighbours 1 P at 1.55 Å, 2 Bi at 2.30–2.83 Å, 1 Ca at 2.58 Å
O ×1 at 0.6453 0.1116 0.9547; neighbours 1 P at 1.52 Å, 2 Ca at 2.49–2.56 Å, 1 Bi at 2.91 Å
O ×1 at 0.8549 0.2811 0.3545; neighbours 1 P at 1.51 Å, 1 Bi at 2.17 Å
O ×1 at 0.3525 0.5233 0.1020; neighbours 1 P at 1.49 Å, 1 Ca at 2.27 Å
O ×1 at 0.3414 0.2025 0.3355; neighbours 1 P at 1.50 Å, 1 Ca at 2.31 Å
O ×1 at 0.7933 0.5225 0.5729; neighbours 1 P at 1.55 Å, 1 Bi at 2.11 Å
O ×1 at 0.3153 0.5949 0.8105; neighbours 1 P at 1.54 Å, 1 Bi at 2.30 Å, 1 Ca at 2.54 Å
O ×1 at 0.4007 0.7832 0.2445; neighbours 1 P at 1.55 Å, 2 Bi at 2.24–2.54 Å
O ×1 at 0.0450 0.1674 0.1640; neighbours 1 P at 1.54 Å, 1 Bi at 2.34 Å, 1 Ca at 2.58 Å
O ×1 at 0.9765 0.7416 0.8483; neighbours 1 P at 1.55 Å, 2 Bi at 2.34–2.65 Å, 1 Ca at 2.71 Å
O ×1 at 0.7124 0.0366 0.2321; neighbours 1 P at 1.54 Å, 1 Bi at 2.15 Å, 1 Ca at 2.65 Å
O ×1 at 0.9194 0.2073 0.8042; neighbours 1 P at 1.53 Å, 2 Bi at 2.51–2.59 Å
O ×1 at 0.6669 0.8276 0.6680; neighbours 1 P at 1.51 Å, 1 Ca at 2.33 Å
O ×1 at 0.3231 0.8708 0.0398; neighbours 1 P at 1.58 Å, 1 Bi at 2.23 Å, 2 Ca at 2.50–2.77 Å
Volume 271.9 Å³ per formula unit, formation energy −2.223 eV/atom

V3As4O16
Space group P-1 (No. 2), 46 atoms in the conventional cell
Cell: a = 4.653 Å, b = 8.260 Å, c = 16.471 Å, α = 78.23 °, β = 87.77 °, γ = 86.75 °
V ×2 at 0.4291 0.8630 0.3247; neighbours 4 O at 1.58–1.87 Å
V ×2 at 0.0241 0.6457 0.1401; neighbours 5 O at 1.58–2.17 Å
V ×1 at 0.0000 0.0000 0.5000; neighbours 6 O at 1.96–2.17 Å
V ×1 at 0.5000 0.5000 0.0000; neighbours 6 O at 1.97–2.09 Å
As ×2 at 0.9519 0.4870 0.6553; neighbours 4 O at 1.60–1.83 Å
As ×2 at 0.5729 0.8105 0.5883; neighbours 4 O at 1.64–1.77 Å
As ×2 at 0.0499 0.6955 0.9207; neighbours 4 O at 1.67–1.72 Å
As ×2 at 0.5678 0.0001 0.1267; neighbours 4 O at 1.61–1.81 Å
O ×2 at 0.6214 0.0338 0.7778; neighbours 1 V at 1.75 Å, 1 As at 1.75 Å
O ×2 at 0.1983 0.6900 0.0135; neighbours 1 As at 1.69 Å, 2 V at 2.09–2.17 Å
O ×2 at 0.6795 0.6507 0.6647; neighbours 2 As at 1.69–1.83 Å
O ×2 at 0.6553 0.3388 0.8346; neighbours 1 V at 1.58 Å
O ×2 at 0.8937 0.5468 0.2533; neighbours 1 As at 1.66 Å, 1 V at 1.96 Å
O ×2 at 0.1965 0.8507 0.8495; neighbours 2 As at 1.71–1.81 Å
O ×2 at 0.2883 0.3539 0.0887; neighbours 1 As at 1.67 Å, 1 V at 1.97 Å
O ×2 at 0.3230 0.0599 0.0586; neighbours 1 As at 1.61 Å
O ×2 at 0.7669 0.8480 0.3315; neighbours 1 V at 1.58 Å
O ×2 at 0.7173 0.9923 0.6082; neighbours 1 As at 1.77 Å, 2 V at 1.87–2.17 Å
O ×2 at 0.2920 0.6661 0.3473; neighbours 1 V at 1.74 Å, 1 As at 1.75 Å
O ×2 at 0.8088 0.8501 0.1196; neighbours 1 As at 1.64 Å, 1 V at 1.89 Å
O ×2 at 0.2219 0.5148 0.9045; neighbours 1 As at 1.72 Å, 2 V at 2.06 Å
O ×2 at 0.8456 0.4745 0.4265; neighbours 1 As at 1.60 Å
O ×2 at 0.7776 0.1504 0.4124; neighbours 1 As at 1.64 Å, 1 V at 1.98 Å
O ×2 at 0.7470 0.8192 0.4973; neighbours 1 As at 1.67 Å, 1 V at 1.96 Å
Volume 309.2 Å³ per formula unit, formation energy −1.651 eV/atom

Li8Ag5
Space group I-43m (No. 217), 52 atoms in the conventional cell
Cell: a = 9.489 Å
Li ×24 at 0.6851 0.9691 0.6851; neighbours 6 Ag at 2.71–3.03 Å, 5 Li at 2.80 Å
Li ×8 at 0.8865 0.8865 0.8865; neighbours 6 Ag at 2.74–2.83 Å, 6 Li at 2.81–3.05 Å
Ag ×8 at 0.6725 0.6725 0.6725; neighbours 9 Li at 2.72–2.83 Å, 3 Ag at 2.88 Å
Ag ×12 at 0.6462 0.0000 0.0000; neighbours 10 Li at 2.71–3.03 Å, 3 Ag at 2.77–2.88 Å
Volume 213.6 Å³ per formula unit, formation energy −0.123 eV/atom

H6PNO4
Space group P2_12_12_1 (No. 19), 48 atoms in the conventional cell
Cell: a = 6.936 Å, b = 7.771 Å, c = 8.738 Å
P ×4 at 0.1612 0.2270 0.1942; neighbours 4 O at 1.49–1.58 Å
H ×4 at 0.0718 0.4469 0.3419; neighbours 1 O at 1.00 Å
H ×4 at 0.3232 0.3504 0.0089; neighbours 1 O at 0.99 Å
H ×4 at 0.6695 0.2274 0.4451; neighbours 1 N at 1.02 Å
H ×4 at 0.5353 0.1980 0.2883; neighbours 1 N at 1.04 Å
H ×4 at 0.2229 0.7027 0.2256; neighbours 1 N at 1.03 Å
H ×4 at 0.6597 0.3856 0.3137; neighbours 1 N at 1.04 Å
N ×4 at 0.3396 0.7535 0.1694; neighbours 4 H at 1.02 Å
O ×4 at 0.7217 0.1219 0.9156; neighbours 1 H at 0.99 Å, 1 P at 1.57 Å
O ×4 at 0.4755 0.3545 0.8614; neighbours 1 P at 1.52 Å
O ×4 at 0.8841 0.8246 0.1512; neighbours 1 H at 1.00 Å, 1 P at 1.58 Å
O ×4 at 0.8229 0.3957 0.7780; neighbours 1 P at 1.49 Å
Volume 117.7 Å³ per formula unit, formation energy −1.311 eV/atom

FeHfF6
Space group Fm-3m (No. 225), 32 atoms in the conventional cell
Cell: a = 8.092 Å
Hf ×4 at 0.5000 0.5000 0.5000; neighbours 6 F at 1.99 Å
Fe ×4 at 0.5000 0.5000 0.0000; neighbours 6 F at 2.05 Å
F ×24 at 0.2536 0.5000 0.5000; neighbours 1 Hf at 1.99 Å, 1 Fe at 2.05 Å
Volume 132.5 Å³ per formula unit, formation energy −3.424 eV/atom

Ga2Mo3O12
Space group P2_1/c (No. 14), 136 atoms in the conventional cell
Cell: a = 15.601 Å, b = 9.122 Å, c = 15.558 Å, β = 109.39 °
Ga ×4 at 0.6814 0.4660 0.5620; neighbours 6 O at 1.94–1.99 Å
Ga ×4 at 0.5839 0.0163 0.6892; neighbours 6 O at 1.92–1.98 Å
Ga ×4 at 0.0451 0.4593 0.6742; neighbours 6 O at 1.93–1.99 Å
Ga ×4 at 0.1849 0.0257 0.5664; neighbours 6 O at 1.92–1.97 Å
Mo ×4 at 0.5125 0.7529 0.5057; neighbours 4 O at 1.75–1.76 Å
Mo ×4 at 0.2488 0.3872 0.6091; neighbours 4 O at 1.76 Å
Mo ×4 at 0.9801 0.2546 0.9833; neighbours 4 O at 1.75–1.77 Å
Mo ×4 at 0.1372 0.1277 0.7764; neighbours 4 O at 1.75 Å
Mo ×4 at 0.7877 0.1304 0.6392; neighbours 4 O at 1.75 Å
Mo ×4 at 0.6149 0.3856 0.7655; neighbours 4 O at 1.75 Å
O ×4 at 0.5868 0.6084 0.5039; neighbours 1 Mo at 1.76 Å, 1 Ga at 1.95 Å
O ×4 at 0.3326 0.3943 0.7174; neighbours 1 Mo at 1.76 Å, 1 Ga at 1.95 Å
O ×4 at 0.7275 0.0214 0.9608; neighbours 1 Mo at 1.76 Å, 1 Ga at 1.94 Å
O ×4 at 0.9741 0.3105 0.5886; neighbours 1 Mo at 1.77 Å, 1 Ga at 1.97 Å
O ×4 at 0.1420 0.4241 0.6200; neighbours 1 Mo at 1.76 Å, 1 Ga at 1.99 Å
O ×4 at 0.5000 0.1320 0.5887; neighbours 1 Mo at 1.76 Å, 1 Ga at 1.98 Å
O ×4 at 0.0015 0.1109 0.9179; neighbours 1 Mo at 1.76 Å, 1 Ga at 1.95 Å
O ×4 at 0.7004 0.4375 0.8663; neighbours 1 Mo at 1.75 Å, 1 Ga at 1.92 Å
O ×4 at 0.6377 0.4479 0.6683; neighbours 1 Mo at 1.76 Å, 1 Ga at 1.99 Å
O ×4 at 0.0528 0.0014 0.7793; neighbours 1 Mo at 1.76 Å, 1 Ga at 1.93 Å
O ×4 at 0.7667 0.6182 0.6241; neighbours 1 Mo at 1.76 Å, 1 Ga at 1.94 Å
O ×4 at 0.5958 0.1873 0.0011; neighbours 1 Mo at 1.76 Å, 1 Ga at 1.95 Å
O ×4 at 0.2467 0.2110 0.5620; neighbours 1 Mo at 1.76 Å, 1 Ga at 1.96 Å
O ×4 at 0.5114 0.4627 0.7639; neighbours 1 Mo at 1.75 Å, 1 Ga at 1.92 Å
O ×4 at 0.8765 0.1020 0.7428; neighbours 1 Mo at 1.76 Å, 1 Ga at 1.95 Å
O ×4 at 0.7743 0.3204 0.6200; neighbours 1 Mo at 1.76 Å, 1 Ga at 1.95 Å
O ×4 at 0.1717 0.0898 0.6825; neighbours 1 Mo at 1.75 Å, 1 Ga at 1.97 Å
O ×4 at 0.0685 0.1173 0.5037; neighbours 1 Mo at 1.75 Å, 1 Ga at 1.94 Å
O ×4 at 0.8091 0.0397 0.5488; neighbours 1 Mo at 1.76 Å, 1 Ga at 1.92 Å
O ×4 at 0.6854 0.0636 0.6469; neighbours 1 Mo at 1.75 Å, 1 Ga at 1.95 Å
O ×4 at 0.0949 0.3082 0.7662; neighbours 1 Mo at 1.76 Å, 1 Ga at 1.95 Å
O ×4 at 0.8771 0.3418 0.9237; neighbours 1 Mo at 1.76 Å, 1 Ga at 1.97 Å
O ×4 at 0.5563 0.8488 0.6082; neighbours 1 Mo at 1.75 Å, 1 Ga at 1.94 Å
O ×4 at 0.6095 0.1926 0.7637; neighbours 1 Mo at 1.76 Å, 1 Ga at 1.94 Å
Volume 261.1 Å³ per formula unit, formation energy −2.015 eV/atom

Nb4Mo6I22O
Space group P1 (No. 1), 33 atoms in the conventional cell
Cell: a = 10.094 Å, b = 10.139 Å, c = 11.355 Å, α = 78.00 °, β = 78.60 °, γ = 81.07 °
Nb ×1 at 0.4319 0.6691 0.5682; neighbours 1 O at 2.05 Å, 5 I at 2.81–2.86 Å, 2 Nb at 2.84 Å
Nb ×1 at 0.5680 0.3284 0.4327; neighbours 1 O at 2.05 Å, 5 I at 2.80–2.86 Å, 2 Nb at 2.84 Å
Nb ×1 at 0.6417 0.4521 0.6106; neighbours 1 O at 2.06 Å, 5 I at 2.81–2.85 Å, 2 Nb at 2.84 Å
Nb ×1 at 0.3588 0.5461 0.3903; neighbours 1 O at 2.06 Å, 5 I at 2.79–2.85 Å, 2 Nb at 2.84 Å
Mo ×1 at 0.8759 0.9071 0.9520; neighbours 4 Mo at 2.66–2.68 Å, 5 I at 2.76–2.79 Å
Mo ×1 at 0.1210 0.0924 0.0503; neighbours 4 Mo at 2.65–2.68 Å, 5 I at 2.76–2.79 Å
Mo ×1 at 0.1327 0.9601 0.8668; neighbours 4 Mo at 2.67 Å, 5 I at 2.76–2.91 Å
Mo ×1 at 0.8644 0.0394 0.1349; neighbours 4 Mo at 2.67 Å, 5 I at 2.76–2.88 Å
Mo ×1 at 0.9341 0.1616 0.9034; neighbours 4 Mo at 2.66–2.68 Å, 5 I at 2.76–2.87 Å
Mo ×1 at 0.0633 0.8379 0.0982; neighbours 4 Mo at 2.65–2.68 Å, 5 I at 2.76–2.86 Å
I ×1 at 0.9466 0.0315 0.7086; neighbours 3 Mo at 2.77–2.79 Å
I ×1 at 0.0499 0.9679 0.2931; neighbours 3 Mo at 2.76–2.79 Å
I ×1 at 0.9201 0.3066 0.0884; neighbours 3 Mo at 2.77 Å
I ×1 at 0.0768 0.6929 0.9131; neighbours 3 Mo at 2.77 Å
I ×1 at 0.1958 0.2249 0.8134; neighbours 3 Mo at 2.76 Å
I ×1 at 0.8020 0.7742 0.1891; neighbours 3 Mo at 2.76 Å
I ×1 at 0.3442 0.9161 0.6598; neighbours 1 Nb at 2.86 Å, 1 Mo at 2.91 Å
I ×1 at 0.6554 0.0828 0.3411; neighbours 1 Nb at 2.84 Å, 1 Mo at 2.88 Å
I ×1 at 0.6932 0.7706 0.8824; neighbours 1 Mo at 2.79 Å
I ×1 at 0.3021 0.2285 0.1230; neighbours 1 Mo at 2.79 Å
I ×1 at 0.6662 0.1148 0.9900; neighbours 3 Mo at 2.76–2.78 Å
I ×1 at 0.3310 0.8858 0.0116; neighbours 3 Mo at 2.76–2.78 Å
I ×1 at 0.8410 0.4166 0.7632; neighbours 1 Nb at 2.84 Å, 1 Mo at 2.87 Å
I ×1 at 0.1597 0.5846 0.2367; neighbours 1 Nb at 2.84 Å, 1 Mo at 2.86 Å
I ×1 at 0.1612 0.6172 0.5870; neighbours 2 Nb at 2.82 Å
I ×1 at 0.8440 0.3738 0.4159; neighbours 2 Nb at 2.85 Å
I ×1 at 0.4164 0.8198 0.3292; neighbours 2 Nb at 2.84 Å
I ×1 at 0.5787 0.1836 0.6713; neighbours 2 Nb at 2.81 Å
I ×1 at 0.4347 0.5134 0.8033; neighbours 2 Nb at 2.81 Å
I ×1 at 0.5606 0.4779 0.1918; neighbours 2 Nb at 2.85 Å
I ×1 at 0.7049 0.7233 0.5433; neighbours 2 Nb at 2.83 Å
I ×1 at 0.2968 0.2793 0.4636; neighbours 2 Nb at 2.79 Å
O ×1 at 0.5273 0.5196 0.4737; neighbours 4 Nb at 2.05 Å
Volume 1106.4 Å³ per formula unit, formation energy −0.583 eV/atom